## Relaxed crystal structures (calculated, from a machine-learned potential, ±5 kJ/mol per atom)

### TiRu2Al
Space group Fm-3m (No. 225), 16 atoms in the conventional cell
Cell: a = 6.042 Å
Ti ×4 at 0.0000 0.0000 0.0000; neighbours 8 Ru at 2.62 Å, 6 Al at 3.02 Å
Al ×4 at 0.0000 0.5000 0.0000; neighbours 8 Ru at 2.62 Å, 6 Ti at 3.02 Å
Ru ×8 at 0.7500 0.2500 0.7500; neighbours 4 Al at 2.62 Å, 4 Ti at 2.62 Å, 6 Ru at 3.02 Å
Volume 55.1 Å³ per formula unit, formation energy -289 kJ/mol
Same arrangement of atoms: Rh2CuGe, Mg2PdPt, Y2RhPt, Lu2IrCu

---

### V2IrB2
Space group Pnnm (No. 58), 20 atoms in the conventional cell
Cell: a = 7.142 Å, b = 9.222 Å, c = 3.080 Å
V ×4 at 0.8169 0.1330 0.0000; neighbours 5 B at 2.26–2.52 Å, 5 Ir at 2.71–2.77 Å, 7 V at 2.72–3.59 Å
V ×4 at 0.5744 0.8604 0.0000; neighbours 7 B at 2.25–2.46 Å, 3 Ir at 2.65–2.76 Å, 7 V at 2.72–3.08 Å
B ×4 at 0.1157 0.4604 0.0000; neighbours 2 B at 1.78–1.81 Å, 6 V at 2.25–2.28 Å, 1 Ir at 2.27 Å
B ×4 at 0.1241 0.2676 0.0000; neighbours 1 B at 1.78 Å, 2 Ir at 2.15 Å, 6 V at 2.26–2.52 Å
Ir ×4 at 0.6270 0.3950 0.0000; neighbours 3 B at 2.15–2.27 Å, 8 V at 2.65–2.77 Å, 3 Ir at 2.65–3.08 Å
Volume 50.7 Å³ per formula unit, formation energy -330 kJ/mol

---

### ZnBSe2
Space group Cm (No. 8), 8 atoms in the conventional cell
Cell: a = 8.982 Å, b = 3.429 Å, c = 5.505 Å, β = 97.47 °
Zn ×2 at 0.4342 0.0000 0.0349; neighbours 1 B at 2.14 Å, 2 Se at 2.40 Å
B ×2 at 0.2274 0.0000 0.1897; neighbours 3 Se at 2.01–2.06 Å, 1 Zn at 2.14 Å
Se ×2 at 0.0821 0.0000 0.8790; neighbours 1 B at 2.01 Å, 2 Zn at 2.40 Å
Se ×2 at 0.2579 0.5000 0.3965; neighbours 2 B at 2.06 Å
Volume 84.0 Å³ per formula unit, formation energy -26 kJ/mol

---

### CaPb2Al2H4O4F6
Space group P-1 (No. 2), 19 atoms in the conventional cell
Cell: a = 5.353 Å, b = 6.346 Å, c = 7.532 Å, α = 65.77 °, β = 84.13 °, γ = 78.49 °
Ca ×1 at 0.0000 0.0000 0.5000; neighbours 2 O at 2.35 Å, 4 F at 2.36–2.39 Å
Al ×2 at 0.1654 0.4755 0.3387; neighbours 3 F at 1.77–1.84 Å, 3 O at 1.87–1.97 Å
H ×2 at 0.7035 0.4474 0.3971; neighbours 1 O at 0.98 Å
H ×2 at 0.9302 0.6925 0.0535; neighbours 1 O at 0.97 Å
Pb ×2 at 0.6528 0.0947 0.1056; neighbours 2 O at 2.53–2.56 Å, 3 F at 2.67–2.96 Å
O ×2 at 0.8502 0.3817 0.4823; neighbours 1 H at 0.98 Å, 2 Al at 1.90–1.97 Å, 1 Ca at 2.35 Å
O ×2 at 0.9963 0.7424 0.1423; neighbours 1 H at 0.97 Å, 1 Al at 1.87 Å, 2 Pb at 2.53–2.56 Å
F ×2 at 0.4650 0.5456 0.2338; neighbours 1 Al at 1.77 Å, 1 Pb at 2.67 Å
F ×2 at 0.3189 0.1991 0.5184; neighbours 1 Al at 1.81 Å, 1 Ca at 2.36 Å, 1 Pb at 2.68 Å
F ×2 at 0.1379 0.2926 0.2073; neighbours 1 Al at 1.84 Å, 1 Ca at 2.39 Å, 1 Pb at 2.96 Å
Volume 228.6 Å³ per formula unit, formation energy -4465 kJ/mol

---

### NaFe5O8
Space group R-3m (No. 166), 42 atoms in the conventional cell
Cell: a = 5.918 Å, c = 14.648 Å
Na ×3 at 0.6667 0.3333 0.8333; neighbours 6 O at 2.17 Å
Fe ×9 at 0.5000 0.5000 0.0000; neighbours 6 O at 2.00–2.07 Å
Fe ×6 at 0.0000 0.0000 0.1191; neighbours 4 O at 1.87–1.97 Å
O ×18 at 0.8303 0.6606 0.9278; neighbours 3 Fe at 1.87–2.00 Å, 1 Na at 2.17 Å
O ×6 at 0.6667 0.3333 0.0800; neighbours 4 Fe at 1.97–2.07 Å
Volume 148.1 Å³ per formula unit, formation energy -2301 kJ/mol
Same arrangement of atoms: Li5CuF8, Li5AgF8, NiFe5O8, Fe5TiO8

---

### RbF3
Space group Cm (No. 8), 8 atoms in the conventional cell
Cell: a = 6.767 Å, b = 5.643 Å, c = 3.794 Å, β = 91.51 °
Rb ×2 at 0.5246 0.5000 0.0677; neighbours 11 F at 2.88–3.08 Å
F ×2 at 0.9268 0.5000 0.7908; neighbours 3 Rb at 2.94–3.08 Å
F ×4 at 0.7745 0.2531 0.5711; neighbours 4 Rb at 2.88–2.95 Å
Volume 72.4 Å³ per formula unit, formation energy -469 kJ/mol

---

### Ca2NF
Space group I4_1/amd (No. 141), 16 atoms in the conventional cell, origin choice 2
Cell: a = 4.866 Å, c = 10.351 Å
Ca ×8 at 0.0000 0.2500 0.1459; neighbours 3 N at 2.37–2.44 Å, 3 F at 2.44–2.80 Å
N ×4 at 0.0000 0.2500 0.3750; neighbours 6 Ca at 2.37–2.44 Å
F ×4 at 0.0000 0.7500 0.1250; neighbours 6 Ca at 2.44–2.80 Å
Volume 61.3 Å³ per formula unit, formation energy -843 kJ/mol
Same arrangement of atoms: YbPrO2, NaGdO2, NaDyO2, AgYSe2

---

### Li9Mn7O16
Space group P-1 (No. 2), 32 atoms in the conventional cell
Cell: a = 4.976 Å, b = 5.700 Å, c = 10.342 Å, α = 89.96 °, β = 84.87 °, γ = 73.11 °
Li ×2 at 0.9802 0.8753 0.1364; neighbours 6 O at 2.06–2.34 Å
Li ×2 at 0.5146 0.2468 0.7383; neighbours 6 O at 2.07–2.29 Å
Li ×1 at 0.5000 0.5000 0.5000; neighbours 6 O at 2.06–2.17 Å
Li ×2 at 0.0261 0.3699 0.6141; neighbours 6 O at 1.98–2.28 Å
Li ×1 at 0.5000 0.0000 0.0000; neighbours 6 O at 2.06–2.46 Å
Li ×1 at 0.5000 0.0000 0.5000; neighbours 6 O at 2.01–2.15 Å
Mn ×2 at 0.9879 0.1294 0.3852; neighbours 6 O at 1.84–2.02 Å, 1 Mn at 2.79 Å
Mn ×1 at 0.5000 0.5000 0.0000; neighbours 6 O at 1.91–2.24 Å, 2 Mn at 2.79 Å
Mn ×2 at 0.4818 0.2507 0.2626; neighbours 6 O at 1.88–2.32 Å
Mn ×2 at 0.0128 0.6234 0.8702; neighbours 6 O at 1.91–2.27 Å, 1 Mn at 2.79 Å
O ×2 at 0.7408 0.9623 0.3144; neighbours 2 Mn at 1.88–1.95 Å, 4 Li at 2.08–2.15 Å
O ×2 at 0.2554 0.3285 0.9363; neighbours 3 Mn at 1.93–2.27 Å, 3 Li at 2.06–2.29 Å
O ×2 at 0.7452 0.2071 0.0631; neighbours 3 Mn at 1.91–2.32 Å, 3 Li at 2.07–2.34 Å
O ×2 at 0.2683 0.5798 0.6784; neighbours 3 Mn at 1.92–2.23 Å, 3 Li at 2.06 Å
O ×2 at 0.7620 0.4594 0.8094; neighbours 3 Mn at 1.91–2.24 Å, 3 Li at 2.07–2.28 Å
O ×2 at 0.2134 0.8328 0.4484; neighbours 2 Mn at 1.89 Å, 4 Li at 2.03–2.22 Å
O ×2 at 0.7777 0.6995 0.5633; neighbours 2 Mn at 1.84–2.09 Å, 4 Li at 1.98–2.17 Å
O ×2 at 0.2131 0.0825 0.2103; neighbours 3 Mn at 1.96–2.02 Å, 3 Li at 2.07–2.46 Å
Volume 279.5 Å³ per formula unit, formation energy -6735 kJ/mol